# Crystal structures (computed, machine-learned potential, ±0.7 kcal/mol per atom)

### ZnSn3O7
Space group P2_1/c (No. 14), 44 atoms in the conventional cell
Cell: a = 10.361 Å, b = 5.017 Å, c = 10.457 Å, β = 108.63 °
Zn ×4 at 0.3296 0.5057 0.4064; neighbours 5 O at 2.01–2.14 Å
Sn ×4 at 0.0734 0.4830 0.8888; neighbours 6 O at 2.01–2.08 Å
Sn ×4 at 0.4896 0.5243 0.1507; neighbours 6 O at 1.96–2.26 Å
Sn ×4 at 0.1994 0.4882 0.6551; neighbours 6 O at 1.98–2.17 Å
O ×4 at 0.9490 0.7041 0.2933; neighbours 3 Sn at 2.03–2.07 Å
O ×4 at 0.3573 0.2009 0.7487; neighbours 1 Zn at 2.04 Å, 3 Sn at 2.11–2.26 Å
O ×4 at 0.7692 0.3526 0.1553; neighbours 2 Sn at 2.01–2.06 Å, 1 Zn at 2.02 Å
O ×4 at 0.3820 0.6740 0.6802; neighbours 3 Sn at 1.96–2.09 Å
O ×4 at 0.1946 0.1711 0.9808; neighbours 2 Sn at 1.98–2.04 Å, 1 Zn at 2.01 Å
O ×4 at 0.4929 0.2520 0.5193; neighbours 2 Sn at 1.96–2.17 Å, 2 Zn at 2.13 Å
O ×4 at 0.0902 0.8209 0.5681; neighbours 3 Sn at 2.06–2.08 Å
Volume 128.8 Å³ per formula unit, formation energy -472 kcal/mol

---

### Zn2Sn3O8
Space group C2/m (No. 12), 26 atoms in the conventional cell
Cell: a = 9.842 Å, b = 6.100 Å, c = 5.354 Å, β = 100.19 °
Zn ×4 at 0.3009 0.0000 0.9252; neighbours 5 O at 1.96–2.21 Å
Sn ×2 at 0.5000 0.5000 0.0000; neighbours 6 O at 2.03–2.07 Å
Sn ×4 at 0.5000 0.2437 0.5000; neighbours 6 O at 2.01–2.10 Å
O ×4 at 0.6071 0.0000 0.3713; neighbours 1 Zn at 1.96 Å, 2 Sn at 2.01 Å
O ×4 at 0.1049 0.0000 0.3628; neighbours 3 Sn at 2.03–2.08 Å
O ×8 at 0.3766 0.7281 0.1387; neighbours 2 Sn at 2.07–2.10 Å, 2 Zn at 2.08–2.21 Å
Volume 158.2 Å³ per formula unit, formation energy -552 kcal/mol

---

### ZnSn2O4
Space group Cm (No. 8), 28 atoms in the conventional cell
Cell: a = 14.517 Å, b = 3.168 Å, c = 8.808 Å, β = 103.01 °
Zn ×2 at 0.6707 0.5000 0.1215; neighbours 2 O at 1.95–2.14 Å
Zn ×2 at 0.2829 0.5000 0.0233; neighbours 2 O at 1.96 Å
Sn ×2 at 0.6459 0.5000 0.5204; neighbours 6 O at 2.00–2.16 Å
Sn ×2 at 0.4687 0.0000 0.2024; neighbours 6 O at 2.00–2.12 Å
Sn ×2 at 0.5130 0.0000 0.7910; neighbours 3 O at 2.12–2.15 Å
Sn ×2 at 0.3313 0.5000 0.4679; neighbours 6 O at 2.01–2.13 Å
O ×2 at 0.4033 0.0000 0.5812; neighbours 3 Sn at 2.03–2.15 Å
O ×2 at 0.5776 0.5000 0.6942; neighbours 3 Sn at 2.00–2.12 Å
O ×2 at 0.4008 0.5000 0.2941; neighbours 3 Sn at 2.01–2.12 Å
O ×2 at 0.5709 0.0000 0.4084; neighbours 3 Sn at 2.05–2.07 Å
O ×2 at 0.2345 0.5000 0.6104; neighbours 3 Sn at 2.08 Å
O ×2 at 0.5389 0.5000 0.1377; neighbours 1 Zn at 1.95 Å, 2 Sn at 2.03 Å
O ×2 at 0.2406 0.0000 0.3634; neighbours 3 Sn at 2.13–2.16 Å, 1 Zn at 2.14 Å
O ×2 at 0.3615 0.0000 0.0154; neighbours 2 Zn at 1.96 Å, 1 Sn at 2.00 Å
Volume 98.7 Å³ per formula unit, formation energy -261 kcal/mol


# Crystal structures (±0.03 eV/atom)

ZnSn4O8
Space group Cm (No. 8), 26 atoms in the conventional cell
Cell: a = 14.719 Å, b = 3.207 Å, c = 8.165 Å, β = 111.04 °
Zn ×2 at 0.1071 0.5000 0.1415; neighbours 4 O at 1.90–2.15 Å
Sn ×2 at 0.0664 0.5000 0.5316; neighbours 6 O at 1.99–2.14 Å
Sn ×2 at 0.8457 0.0000 0.1933; neighbours 3 O at 2.15 Å
Sn ×2 at 0.9758 0.0000 0.8502; neighbours 6 O at 2.02–2.10 Å
Sn ×2 at 0.7607 0.5000 0.5336; neighbours 6 O at 2.00–2.15 Å
O ×2 at 0.8338 0.0000 0.6718; neighbours 3 Sn at 2.03–2.07 Å
O ×2 at 0.9979 0.5000 0.7018; neighbours 3 Sn at 1.99–2.10 Å
O ×2 at 0.8184 0.5000 0.3461; neighbours 3 Sn at 2.00–2.16 Å
O ×2 at 0.9917 0.0000 0.3821; neighbours 3 Sn at 2.08–2.15 Å
O ×2 at 0.1575 0.0000 0.6495; neighbours 3 Sn at 2.06–2.09 Å
O ×2 at 0.1149 0.0000 0.0222; neighbours 2 Zn at 1.90 Å, 1 Sn at 2.02 Å
O ×2 at 0.1668 0.5000 0.3962; neighbours 1 Zn at 1.95 Å, 3 Sn at 2.14 Å
O ×2 at 0.9537 0.5000 0.9890; neighbours 2 Sn at 2.06 Å, 1 Zn at 2.15 Å
Volume 179.9 Å³ per formula unit, formation energy -1.756 eV/atom

SrO
Space group P6_3/mmc (No. 194), 4 atoms in the conventional cell
Cell: a = 3.533 Å, c = 6.187 Å
Sr ×2 at 0.3333 0.6667 0.2500; neighbours 6 O at 2.56 Å
O ×2 at 0.0000 0.0000 0.0000; neighbours 6 Sr at 2.56 Å
Volume 33.4 Å³ per formula unit, formation energy -2.974 eV/atom

Sr2O3
Space group P1 (No. 1), 5 atoms in the conventional cell
Cell: a = 4.592 Å, b = 4.611 Å, c = 4.766 Å, α = 84.14 °, β = 84.15 °, γ = 87.12 °
Sr ×1 at 0.9612 0.9587 0.8332; neighbours 7 O at 2.46–3.38 Å
Sr ×1 at 0.4912 0.4907 0.4691; neighbours 6 O at 2.41–2.48 Å
O ×1 at 0.4856 0.9764 0.6197; neighbours 4 Sr at 2.41–2.52 Å
O ×1 at 0.5858 0.5911 0.9530; neighbours 5 Sr at 2.45–3.38 Å
O ×1 at 0.9761 0.4831 0.6250; neighbours 4 Sr at 2.41–2.52 Å
Volume 99.8 Å³ per formula unit, formation energy -1.973 eV/atom